## Mixtures of solids and their lowest-energy products at 0 K (computed, from a machine-learned potential)

In2S3 + Tm2S3: no products of lower energy found
2 MoF6 + 3 Th → 2 Mo + 3 ThF4   -3094 ± 30 kJ/mol
Dy2Te3 + 2 Nd → Dy + DyTe + 2 NdTe   -159 ± 30 kJ/mol
3 PbCl4 + 2 Rh → 3 PbCl2 + 2 RhCl3   -656 ± 30 kJ/mol
2 NaCl + Sr → 2 Na + SrCl2   -12 ± 10 kJ/mol
3 HfI4 + 4 Dy → 3 Hf + 4 DyI3   -846 ± 40 kJ/mol

---

2 HBr + Zn -> H2 + ZnBr2   −209 ± 30 kJ/mol
3 Eu2S3 + PtS -> 2 Eu3S4 + PtS2   −50 ± 40 kJ/mol
Gd2Se3 + W: no products of lower energy found
Er2S3 + FeS: no products of lower energy found
3 H2Se + 2 Cr -> 3 H2 + Cr2Se3   −352 ± 60 kJ/mol
HoCl3 + BeCl2: no products of lower energy found
HfTe2 + 4 Li -> Hf + 2 Li2Te   −409 ± 30 kJ/mol
ThBr4 + Ag: no products of lower energy found
BaI2 + CrI3: no products of lower energy found
3 PbF4 + 2 Bi -> 2 BiF3 + 3 PbF2   −1138 ± 30 kJ/mol

---

GaBr3 + Y ⟶ Ga + YBr3   -461 ± 10 kJ/mol
PdSe2 + OsSe2: no products of lower energy found